# Crystal structures (calculated, ±0.03 eV per atom)

Ba5B4O11
Space group P2_12_12_1 (No. 19), 240 atoms in the conventional cell
Cell: a = 9.536 Å, b = 16.561 Å, c = 22.822 Å
B ×4 at 0.1237 0.4910 0.1586
B ×4 at 0.0569 0.1916 0.4921
B ×4 at 0.0769 0.8046 0.5072
B ×4 at 0.1362 0.5089 0.8402
B ×4 at 0.1116 0.5038 0.5139
B ×4 at 0.2255 0.0779 0.7617
B ×4 at 0.0705 0.8247 0.1525
B ×4 at 0.0699 0.1871 0.8152
B ×4 at 0.0569 0.8187 0.8255
B ×4 at 0.0485 0.1859 0.1728
B ×4 at 0.1277 0.0303 0.9293
B ×4 at 0.1506 0.9558 0.0924
O ×4 at 0.1080 0.8459 0.5580
O ×4 at 0.1446 0.7680 0.8577
O ×4 at 0.0880 0.1644 0.4367
O ×4 at 0.1391 0.2490 0.5185
O ×4 at 0.1125 0.8574 0.7773
O ×4 at 0.0807 0.3281 0.6591
O ×4 at 0.0420 0.3257 0.0241
O ×4 at 0.2353 0.0796 0.9445
O ×4 at 0.0502 0.5012 0.8884
O ×4 at 0.1532 0.9570 0.2797
O ×4 at 0.1618 0.4198 0.1851
O ×4 at 0.1573 0.2286 0.1466
O ×4 at 0.2474 0.9287 0.0540
O ×4 at 0.0989 0.4229 0.5105
O ×4 at 0.0696 0.1470 0.2253
O ×4 at 0.0624 0.6632 0.9793
O ×4 at 0.1600 0.7417 0.4885
O ×4 at 0.0821 0.6868 0.3534
O ×4 at 0.9943 0.0514 0.9567
O ×4 at 0.1331 0.9660 0.8930
O ×4 at 0.1489 0.5641 0.1863
O ×4 at 0.1716 0.4408 0.8080
O ×4 at 0.0419 0.6385 0.6769
O ×4 at 0.1909 0.5829 0.8246
O ×4 at 0.0617 0.4911 0.1043
O ×4 at 0.1337 0.0486 0.7221
O ×4 at 0.1298 0.0324 0.1111
O ×4 at 0.1968 0.1556 0.7889
O ×4 at 0.0545 0.8978 0.1186
O ×4 at 0.0753 0.2662 0.8288
O ×4 at 0.1864 0.7793 0.1482
O ×4 at 0.2211 0.5471 0.4936
O ×4 at 0.0432 0.3075 0.3147
Ba ×4 at 0.2231 0.6922 0.2489
Ba ×4 at 0.3941 0.8433 0.5380
Ba ×4 at 0.3100 0.6492 0.4146
Ba ×4 at 0.5886 0.6468 0.6306
Ba ×4 at 0.5622 0.0126 0.2980
Ba ×4 at 0.7156 0.8462 0.4159
Ba ×4 at 0.5351 0.5061 0.4977
Ba ×4 at 0.6429 0.6007 0.3327
Ba ×4 at 0.7433 0.7955 0.2510
Ba ×4 at 0.2114 0.6472 0.0828
Ba ×4 at 0.0733 0.1531 0.6292
Ba ×4 at 0.1216 0.8397 0.9671
Ba ×4 at 0.1460 0.1031 0.3334
Ba ×4 at 0.2006 0.3424 0.4174
Ba ×4 at 0.0520 0.4954 0.2941
Volume 300.3 Å³ per formula unit, formation energy -62.58 eV per formula unit

Ba2B2O5
Space group P2_1/c (No. 14), 36 atoms in the conventional cell
Cell: a = 10.159 Å, b = 4.352 Å, c = 12.766 Å, β = 101.61 °
Ba ×4 at 0.0706 0.2237 0.6588
Ba ×4 at 0.4121 0.7014 0.6129
B ×4 at 0.2084 0.1957 0.9415
B ×4 at 0.3134 0.7980 0.8236
O ×4 at 0.0826 0.2175 0.8821
O ×4 at 0.3099 0.0153 0.9072
O ×4 at 0.2502 0.1807 0.5404
O ×4 at 0.2060 0.7366 0.7453
O ×4 at 0.4389 0.6845 0.8269
Volume 138.2 Å³ per formula unit, formation energy -27.74 eV per formula unit